LiFe3P3O11 polymorphs (calculated, from a machine-learned potential, ±12 kJ/mol)

a) P2_1/c, 199.9 Å³ per formula unit, relative energy 26.1 kJ/mol; a = 7.578 Å, b = 9.091 Å, c = 11.618 Å, β = 92.3 °
   Li: 5 O at 2.02–2.43 Å
   Fe: 6 O at 1.97–2.53 Å
   P: 4 O at 1.49–1.60 Å
   O: 1 to 2 P at 1.49–1.60 Å, 0 to 2 Li at 2.02–2.43 Å, 0 to 3 Fe at 1.97–2.53 Å

b) P2_1/c, 207.3 Å³ per formula unit, relative energy 0.0 kJ/mol; a = 9.672 Å, b = 9.665 Å, c = 10.240 Å, β = 120.0 °
   Li: 3 O at 1.89–2.03 Å
   Fe: 6 O at 1.99–2.44 Å
   P: 4 O at 1.49–1.65 Å
   O: 1 to 2 P at 1.49–1.65 Å, 0 to 1 Li at 1.89–2.03 Å, 0 to 3 Fe at 1.99–2.44 Å